Crystal structures (computed, ±0.04 eV per atom)

MgTm2Cr2O8
Space group C2 (No. 5), 26 atoms in the conventional cell
Cell: a = 9.325 Å, b = 6.993 Å, c = 6.316 Å, β = 128.08 °
Tm ×4 at 0.2806 0.9840 0.9239
Mg ×2 at 0.5000 0.7626 0.5000
Cr ×4 at 0.2719 0.5156 0.6347
O ×4 at 0.2683 0.1806 0.2020
O ×4 at 0.5789 0.9608 0.2907
O ×4 at 0.9694 0.0346 0.6690
O ×4 at 0.2452 0.8078 0.2027
Volume 162.1 Å³ per formula unit, formation energy -36.66 eV per formula unit

MgTm2Cr2O8
Space group P1 (No. 1), 13 atoms in the conventional cell
Cell: a = 5.822 Å, b = 5.836 Å, c = 6.124 Å, α = 104.08 °, β = 116.23 °, γ = 106.27 °
Tm ×1 at 0.6386 0.7659 0.9326
Tm ×1 at 0.3532 0.2058 0.0854
Mg ×1 at 0.7768 0.7637 0.5107
Cr ×1 at 0.8895 0.2882 0.6432
Cr ×1 at 0.1654 0.7458 0.3740
O ×1 at 0.2602 0.8833 0.7178
O ×1 at 0.2586 0.4134 0.8065
O ×1 at 0.8619 0.0639 0.8062
O ×1 at 0.3480 0.5676 0.3401
O ×1 at 0.7775 0.5550 0.2113
O ×1 at 0.6843 0.0419 0.2988
O ×1 at 0.7453 0.5047 0.6776
O ×1 at 0.1262 0.9506 0.2103
Volume 162.1 Å³ per formula unit, formation energy -36.66 eV per formula unit

MgCr2U2O16
Space group P1 (No. 1), 84 atoms in the conventional cell
Cell: a = 8.333 Å, b = 10.445 Å, c = 13.879 Å, α = 99.23 °, β = 91.22 °, γ = 90.86 °
Mg: neighbours 4 to 6 O at 1.96–2.41 Å
U: neighbours 7 O at 1.77–2.46 Å
Cr: neighbours 5 O at 1.55–1.95 Å
O: neighbours 0 to 2 U at 1.77–2.46 Å, 0 to 2 Mg at 1.96–2.41 Å, 0 to 2 Cr at 1.55–1.95 Å, 0 to 2 O at 1.21–1.44 Å
Volume 298.0 Å³ per formula unit, formation energy -42.42 eV per formula unit